# Crystal structures (calculated, from a machine-learned potential, ±0.05 eV/atom)

Mg2P
Space group Immm (No. 71), 12 atoms in the conventional cell
Cell: a = 3.717 Å, b = 5.424 Å, c = 11.422 Å
Mg ×4 at 0.5000 0.5000 0.2970; neighbours 4 P at 2.56–2.80 Å, 8 Mg at 3.28–3.46 Å
Mg ×4 at 0.5000 0.7420 0.0000; neighbours 6 Mg at 2.63–3.28 Å, 4 P at 2.80 Å
P ×4 at 0.0000 0.5000 0.1434; neighbours 8 Mg at 2.56–2.80 Å
Volume 57.6 Å³ per formula unit, formation energy -0.457 eV/atom

Mg2P
Space group Cmcm (No. 63), 12 atoms in the conventional cell
Cell: a = 3.761 Å, b = 10.641 Å, c = 5.552 Å
Mg ×4 at 0.5000 0.5000 0.0000; neighbours 4 P at 2.70 Å, 8 Mg at 2.78–3.45 Å
Mg ×4 at 0.0000 0.7028 0.2500; neighbours 4 P at 2.62–2.89 Å, 10 Mg at 3.18–3.50 Å
P ×4 at 0.5000 0.8738 0.2500; neighbours 8 Mg at 2.62–2.89 Å
Volume 55.5 Å³ per formula unit, formation energy -0.442 eV/atom

MgPd5P
Space group P4/mmm (No. 123), 7 atoms in the conventional cell
Cell: a = 3.881 Å, c = 6.831 Å
Mg ×1 at 0.0000 0.0000 0.0000; neighbours 12 Pd at 2.74–2.79 Å
P ×1 at 0.5000 0.5000 0.5000; neighbours 8 Pd at 2.40 Å
Pd ×4 at 0.5000 0.0000 0.2944; neighbours 2 P at 2.40 Å, 7 Pd at 2.74–2.81 Å, 2 Mg at 2.79 Å
Pd ×1 at 0.5000 0.5000 0.0000; neighbours 4 Mg at 2.74 Å, 8 Pd at 2.79 Å
Volume 102.9 Å³ per formula unit, formation energy -0.603 eV/atom
Same arrangement of atoms: Pd5TlP, Pd5HgAs, Pd5ZnP, Pt5InAs

Mg4Rh7P6
Space group Im-3m (No. 229), 34 atoms in the conventional cell
Cell: a = 7.811 Å
Mg ×8 at 0.7500 0.7500 0.7500; neighbours 8 Rh at 2.76–3.38 Å, 6 P at 2.81 Å
P ×12 at 0.0000 0.3182 0.0000; neighbours 5 Rh at 2.41–2.49 Å, 4 Mg at 2.81 Å
Rh ×2 at 0.5000 0.5000 0.5000; neighbours 6 P at 2.49 Å, 8 Mg at 3.38 Å
Rh ×12 at 0.0000 0.5000 0.7500; neighbours 4 P at 2.41 Å, 4 Mg at 2.76 Å, 4 Rh at 2.76 Å
Volume 238.2 Å³ per formula unit, formation energy -0.809 eV/atom
Same arrangement of atoms: Mn4Ir7Ge6, Mg4Ir7As6, Mg4Rh7As6

MgPS3
Space group C2/m (No. 12), 20 atoms in the conventional cell
Cell: a = 6.045 Å, b = 10.472 Å, c = 6.769 Å, β = 106.99 °
Mg ×4 at 0.5000 0.8329 0.5000; neighbours 6 S at 2.60 Å
P ×4 at 0.0555 0.0000 0.6681; neighbours 3 S at 2.03 Å, 1 P at 2.18 Å
S ×4 at 0.2424 0.0000 0.2515; neighbours 1 P at 2.03 Å, 2 Mg at 2.61 Å
S ×8 at 0.2437 0.8381 0.7499; neighbours 1 P at 2.03 Å, 2 Mg at 2.60 Å
Volume 102.5 Å³ per formula unit, formation energy -0.940 eV/atom

Tl2MgTi2P2S10
Space group P-1 (No. 2), 17 atoms in the conventional cell
Cell: a = 6.318 Å, b = 7.067 Å, c = 9.238 Å, α = 107.61 °, β = 99.43 °, γ = 90.16 °
Mg ×1 at 0.0000 0.0000 0.0000; neighbours 6 S at 2.50–2.77 Å
Ti ×2 at 0.5030 0.2903 0.0012; neighbours 6 S at 2.30–2.68 Å
Tl ×2 at 0.7041 0.6974 0.4572; neighbours 7 S at 3.16–3.50 Å
P ×2 at 0.2678 0.8954 0.7287; neighbours 4 S at 1.97–2.07 Å
S ×2 at 0.1359 0.6989 0.8210; neighbours 1 P at 2.07 Å, 1 Mg at 2.52 Å, 1 Ti at 2.57 Å, 1 Tl at 3.46 Å
S ×2 at 0.3538 0.5608 0.1538; neighbours 2 Ti at 2.30 Å, 1 Tl at 3.16 Å
S ×2 at 0.4100 0.0691 0.1747; neighbours 1 P at 2.07 Å, 2 Ti at 2.68 Å, 1 Mg at 2.77 Å, 1 Tl at 3.50 Å
S ×2 at 0.1426 0.1653 0.8290; neighbours 1 P at 2.07 Å, 1 Mg at 2.50 Å, 1 Ti at 2.54 Å, 1 Tl at 3.35 Å
S ×2 at 0.7769 0.1893 0.4985; neighbours 1 P at 1.97 Å, 3 Tl at 3.20–3.40 Å
Volume 387.2 Å³ per formula unit, formation energy -0.825 eV/atom